Relaxed crystal structures (calculated, ±0.05 eV/atom)

Ni2Hg2OF6
Space group Fd-3m (No. 227), 88 atoms in the conventional cell, origin choice 2
Cell: a = 10.277 Å
Ni ×16 at 0.5000 0.7500 0.7500
Hg ×16 at 0.2500 0.5000 0.7500
O ×8 at 0.6250 0.1250 0.6250
F ×48 at 0.3750 0.3750 0.5748
Volume 135.7 Å³ per formula unit, formation energy -1.801 eV/atom

TlTbS2
Space group R-3m (No. 166), 12 atoms in the conventional cell
Cell: a = 4.004 Å, c = 22.250 Å
Tb ×3 at 0.0000 0.0000 0.0000
Tl ×3 at 0.6667 0.3333 0.8333
S ×6 at 0.0000 0.0000 0.7336
Volume 103.0 Å³ per formula unit, formation energy -1.654 eV/atom

YSiNO2
Space group P6_122 (No. 178), 90 atoms in the conventional cell
Cell: a = 6.973 Å, c = 27.313 Å
Y ×6 at 0.9757 0.9879 0.0833
Y ×6 at 0.6622 0.3243 0.7500
Y ×6 at 0.3408 0.6816 0.7500
Si ×12 at 0.2473 0.9221 0.8351
Si ×6 at 0.4282 0.0000 0.5000
N ×12 at 0.7611 0.3249 0.3343
N ×6 at 0.0000 0.0862 0.3333
O ×12 at 0.3656 0.3301 0.3837
O ×12 at 0.3151 0.3129 0.6145
O ×12 at 0.9658 0.3210 0.2216
Volume 63.9 Å³ per formula unit, formation energy -2.948 eV/atom

Zr3Al
Space group P6_3/mmc (No. 194), 8 atoms in the conventional cell
Cell: a = 6.179 Å, c = 5.041 Å
Zr ×6 at 0.3428 0.1714 0.7500
Al ×2 at 0.6667 0.3333 0.2500
Volume 83.4 Å³ per formula unit, formation energy -0.289 eV/atom

YbPmPt2
Space group Fm-3m (No. 225), 16 atoms in the conventional cell
Cell: a = 6.952 Å
Yb ×4 at 0.5000 0.0000 0.0000
Pm ×4 at 0.0000 0.0000 0.0000
Pt ×8 at 0.7500 0.7500 0.7500
Volume 84.0 Å³ per formula unit, formation energy -1.011 eV/atom

SrCo2NdO6
Space group Imm2 (No. 44), 20 atoms in the conventional cell
Cell: a = 5.312 Å, b = 7.495 Å, c = 5.405 Å
Sr ×2 at 0.5000 0.5000 0.5000
Nd ×2 at 0.0000 0.5000 0.9928
Co ×4 at 0.5000 0.2502 0.9982
O ×2 at 0.5000 0.5000 0.0523
O ×2 at 0.0000 0.5000 0.4267
O ×8 at 0.7577 0.7159 0.7580
Volume 107.6 Å³ per formula unit, formation energy -2.219 eV/atom